# Crystal structures (calculated, machine-learned potential, ±0.9 kcal/mol per atom)

### RbTlBr3
Space group C2/m (No. 12), 20 atoms in the conventional cell
Cell: a = 14.021 Å, b = 8.096 Å, c = 8.099 Å, β = 125.26 °
Rb ×4 at 0.7503 0.5000 0.7507; neighbours 12 Br at 4.04–4.06 Å
Tl ×2 at 0.5000 0.0000 0.5000; neighbours 6 Br at 3.02 Å
Tl ×2 at 0.0000 0.0000 0.0000; neighbours 6 Br at 2.70 Å
Br ×8 at 0.0006 0.2366 0.7646; neighbours 2 Tl at 2.71–3.02 Å, 4 Rb at 4.04–4.06 Å
Br ×4 at 0.7360 0.5000 0.2375; neighbours 2 Tl at 2.70–3.02 Å, 4 Rb at 4.04–4.06 Å
Volume 187.7 Å³ per formula unit, formation energy -134 kcal/mol

### RbTlBr3
Space group Cm (No. 8), 10 atoms in the conventional cell
Cell: a = 7.996 Å, b = 7.996 Å, c = 5.655 Å, β = 90.02 °
Rb ×2 at 0.9954 0.0000 0.0027; neighbours 12 Br at 3.90–4.10 Å
Tl ×2 at 0.4998 0.0000 0.4856; neighbours 6 Br at 2.82 Å
Br ×4 at 0.2497 0.7504 0.4816; neighbours 2 Tl at 2.83 Å, 4 Rb at 3.90–4.10 Å
Br ×2 at 0.5019 0.0000 0.9844; neighbours 2 Tl at 2.82 Å, 4 Rb at 3.95–4.05 Å
Volume 180.8 Å³ per formula unit, formation energy -131 kcal/mol

### RbTmBr3
Space group Pnma (No. 62), 20 atoms in the conventional cell
Cell: a = 8.082 Å, b = 11.144 Å, c = 7.701 Å
Rb ×4 at 0.4273 0.2500 0.0235; neighbours 8 Br at 3.39–3.85 Å
Tm ×4 at 0.0000 0.0000 0.0000; neighbours 6 Br at 2.88–2.91 Å
Br ×8 at 0.1984 0.0476 0.3066; neighbours 2 Tm at 2.90 Å, 3 Rb at 3.41–3.85 Å
Br ×4 at 0.5205 0.2500 0.5948; neighbours 2 Tm at 2.88 Å, 2 Rb at 3.39–3.41 Å
Volume 173.4 Å³ per formula unit, formation energy -240 kcal/mol

### Rb2UBr6
Space group P4/mnc (No. 128), 18 atoms in the conventional cell
Cell: a = 7.505 Å, c = 11.296 Å
Rb ×4 at 0.5000 0.0000 0.7500; neighbours 12 Br at 3.51–4.29 Å
U ×2 at 0.0000 0.0000 0.0000; neighbours 6 Br at 2.75–2.78 Å
Br ×8 at 0.7999 0.3076 0.0000; neighbours 1 U at 2.75 Å, 4 Rb at 3.51–4.29 Å
Br ×4 at 0.5000 0.5000 0.2537; neighbours 1 U at 2.78 Å, 4 Rb at 3.75 Å
Volume 318.2 Å³ per formula unit, formation energy -389 kcal/mol
Same arrangement of atoms: K2SnCl6, K2SnBr6, K2TeBr6, Rb2TeI6

### Rb2UBr5
Space group Pnma (No. 62), 32 atoms in the conventional cell
Cell: a = 13.529 Å, b = 9.324 Å, c = 8.484 Å
Rb ×8 at 0.1709 0.9927 0.5630; neighbours 9 Br at 3.38–4.02 Å
U ×4 at 0.4942 0.2500 0.5750; neighbours 7 Br at 2.93–3.02 Å
Br ×4 at 0.2051 0.2500 0.8432; neighbours 1 U at 2.94 Å, 4 Rb at 3.38–3.41 Å
Br ×4 at 0.3158 0.2500 0.3801; neighbours 1 U at 2.93 Å, 4 Rb at 3.47–3.52 Å
Br ×4 at 0.4924 0.2500 0.9236; neighbours 1 U at 2.96 Å, 4 Rb at 3.38–3.41 Å
Br ×8 at 0.4269 0.5450 0.6705; neighbours 2 U at 3.01 Å, 3 Rb at 3.60–4.02 Å
Volume 267.6 Å³ per formula unit, formation energy -360 kcal/mol

### Rb2UBr6
Space group I4/mmm (No. 139), 18 atoms in the conventional cell
Cell: a = 7.663 Å, c = 10.799 Å
Rb ×4 at 0.5000 0.0000 0.7500; neighbours 12 Br at 3.83 Å
U ×2 at 0.0000 0.0000 0.0000; neighbours 6 Br at 2.75 Å
Br ×4 at 0.0000 0.0000 0.2550; neighbours 1 U at 2.75 Å, 4 Rb at 3.83 Å
Br ×8 at 0.7457 0.7457 0.0000; neighbours 1 U at 2.76 Å, 4 Rb at 3.83 Å
Volume 317.1 Å³ per formula unit, formation energy -388 kcal/mol
Same arrangement of atoms: K2RuBr6, Cs2UBr6, Tl2MoCl6, K2MoCl6